# Relaxed crystal structure (computed, ±0.03 eV/atom)

Bi2Ti4O11
Space group C2/m (No. 12), 34 atoms in the conventional cell
Cell: a = 14.615 Å, b = 3.772 Å, c = 10.096 Å, β = 132.78 °
Ti ×4 at 0.6198 0.0000 0.5347; neighbours 6 O at 1.87–2.01 Å
Ti ×4 at 0.1625 0.5000 0.2186; neighbours 6 O at 1.79–2.22 Å
Bi ×4 at 0.6098 0.5000 0.8588; neighbours 5 O at 2.12–2.43 Å
O ×4 at 0.2100 0.5000 0.0510; neighbours 3 Bi at 2.12–2.37 Å, 1 Ti at 2.22 Å
O ×4 at 0.6269 0.0000 0.3566; neighbours 2 Ti at 1.79–1.87 Å
O ×4 at 0.4363 0.0000 0.3303; neighbours 2 Ti at 1.98–2.01 Å, 2 Bi at 2.43 Å
O ×4 at 0.7991 0.0000 0.7606; neighbours 3 Ti at 1.94–1.99 Å
O ×4 at 0.6440 0.5000 0.5703; neighbours 3 Ti at 1.91–2.09 Å
O ×2 at 0.0000 0.5000 0.0000; neighbours 2 Ti at 1.84 Å
Volume 204.2 Å³ per formula unit, formation energy -2.686 eV/atom

* * *

# Relaxed crystal structure (±5 kJ/mol per atom)

K2LiGaAs2
Space group Cmce (No. 64), 48 atoms in the conventional cell
Cell: a = 12.386 Å, b = 15.117 Å, c = 6.198 Å
K ×8 at 0.2500 0.1744 0.2500
K ×8 at 0.5000 0.8273 0.2817
Li ×8 at 0.1194 0.0000 0.0000
Ga ×8 at 0.8682 0.0000 0.5000
As ×8 at 0.7500 0.9056 0.2500
As ×8 at 0.5000 0.4059 0.7121
Volume 145.1 Å³ per formula unit, formation energy -401 kJ/mol